## Crystal structure (calculated, from a machine-learned potential, ±1.2 kcal/mol per atom)

YHgB
Space group F-43m (No. 216), 12 atoms in the conventional cell
Cell: a = 6.055 Å
Y ×4 at 0.2500 0.7500 0.2500
Hg ×4 at 0.2500 0.2500 0.2500
B ×4 at 0.0000 0.5000 0.5000
Volume 55.5 Å³ per formula unit, formation energy -14 kcal/mol


## Crystal structures (±0.05 eV/atom)

### AgCd
Space group R-3m (No. 166), 6 atoms in the conventional cell
Cell: a = 2.985 Å, c = 14.178 Å
Cd ×3 at 0.0000 0.0000 0.5000; neighbours 6 Ag at 2.92 Å, 6 Cd at 2.98 Å
Ag ×3 at 0.6667 0.3333 0.3333; neighbours 6 Cd at 2.92 Å, 6 Ag at 2.98 Å
Volume 36.5 Å³ per formula unit, formation energy -0.061 eV/atom
Same arrangement of atoms: YbEu, CoRh, HoTh, ThSc

### Sm3Ru2Ge4
Space group C2/m (No. 12), 18 atoms in the conventional cell
Cell: a = 10.823 Å, b = 4.307 Å, c = 8.218 Å, β = 108.97 °
Sm ×2 at 0.0000 0.0000 0.5000; neighbours 8 Ge at 3.06–3.38 Å, 4 Ru at 3.69 Å, 8 Sm at 3.84–4.31 Å
Sm ×4 at 0.6214 0.0000 0.1965; neighbours 8 Ge at 2.97–3.40 Å, 4 Ru at 3.05–3.20 Å, 6 Sm at 3.44–4.31 Å
Ge ×4 at 0.7878 0.5000 0.4220; neighbours 1 Ru at 2.44 Å, 2 Ge at 2.76 Å, 6 Sm at 2.97–3.38 Å
Ge ×4 at 0.9020 0.0000 0.0958; neighbours 3 Ru at 2.42–2.50 Å, 6 Sm at 3.11–3.40 Å
Ru ×4 at 0.8146 0.5000 0.1386; neighbours 4 Ge at 2.42–2.50 Å, 6 Sm at 3.05–3.69 Å, 2 Ru at 3.12 Å
Volume 181.1 Å³ per formula unit, formation energy -0.809 eV/atom

### Rb4NaW2N5O
Space group P-1 (No. 2), 26 atoms in the conventional cell
Cell: a = 6.214 Å, b = 7.111 Å, c = 12.369 Å, α = 73.59 °, β = 77.70 °, γ = 89.87 °
Rb ×2 at 0.0610 0.4376 0.8604; neighbours 7 N at 2.99–3.72 Å, 1 O at 3.04 Å
Rb ×2 at 0.2144 0.5006 0.5737; neighbours 1 O at 2.75 Å, 5 N at 2.96–3.65 Å
Rb ×2 at 0.2798 0.0754 0.4304; neighbours 4 N at 2.81–3.77 Å, 3 O at 2.90–3.72 Å
Rb ×2 at 0.4401 0.3019 0.1399; neighbours 7 N at 2.95–3.68 Å, 1 O at 3.72 Å
Na ×2 at 0.2516 0.9979 0.0025; neighbours 4 N at 2.44–2.47 Å
W ×2 at 0.1105 0.9798 0.7503; neighbours 3 N at 1.80–1.89 Å, 1 O at 1.83 Å
W ×2 at 0.3927 0.7316 0.2478; neighbours 4 N at 1.79–1.96 Å
N ×2 at 0.1036 0.8381 0.2829; neighbours 2 W at 1.88–1.96 Å, 4 Rb at 2.99–3.68 Å
N ×2 at 0.0469 0.8379 0.8997; neighbours 1 W at 1.80 Å, 2 Na at 2.46 Å, 4 Rb at 2.99–3.36 Å
N ×2 at 0.3810 0.4812 0.3344; neighbours 1 W at 1.79 Å, 6 Rb at 2.81–3.72 Å
N ×2 at 0.4661 0.7351 0.0972; neighbours 1 W at 1.81 Å, 2 Na at 2.44–2.46 Å, 4 Rb at 2.95–3.38 Å
N ×2 at 0.3868 0.1211 0.7112; neighbours 2 W at 1.89–1.96 Å, 5 Rb at 3.02–3.77 Å
O ×2 at 0.1133 0.8132 0.6610; neighbours 1 W at 1.83 Å, 6 Rb at 2.75–3.72 Å
Volume 255.6 Å³ per formula unit, formation energy -0.713 eV/atom

### Na2MgSm2Ti2O8
Space group I4mm (No. 107), 30 atoms in the conventional cell
Cell: a = 3.625 Å, c = 31.788 Å
Na ×2 at 0.0000 0.0000 0.1309; neighbours 5 O at 2.33–2.57 Å
Na ×2 at 0.5000 0.5000 0.1962; neighbours 5 O at 2.26–2.58 Å
Sm ×2 at 0.0000 0.0000 0.4156; neighbours 5 O at 2.23–2.60 Å
Sm ×2 at 0.0000 0.0000 0.0015; neighbours 9 O at 2.29–2.61 Å
Mg ×2 at 0.5000 0.5000 0.3134; neighbours 4 O at 2.11 Å
Ti ×2 at 0.0000 0.0000 0.2597; neighbours 5 O at 1.76–1.92 Å
Ti ×2 at 0.5000 0.5000 0.0698; neighbours 6 O at 1.76–2.68 Å
O ×2 at 0.5000 0.5000 0.9856; neighbours 5 Sm at 2.23–2.61 Å, 1 Ti at 2.68 Å
O ×2 at 0.0000 0.0000 0.9294; neighbours 5 Sm at 2.29–2.60 Å
O ×2 at 0.5000 0.5000 0.1253; neighbours 1 Ti at 1.76 Å, 5 Na at 2.26–2.57 Å
O ×2 at 0.0000 0.0000 0.2043; neighbours 1 Ti at 1.76 Å, 5 Na at 2.33–2.58 Å
O ×4 at 0.0000 0.5000 0.2791; neighbours 2 Ti at 1.92 Å, 2 Mg at 2.11 Å
O ×4 at 0.0000 0.5000 0.0528; neighbours 2 Ti at 1.89 Å, 2 Sm at 2.44 Å
Volume 208.8 Å³ per formula unit, formation energy -2.928 eV/atom

### CePd2Ga
Space group Pnma (No. 62), 16 atoms in the conventional cell
Cell: a = 7.497 Å, b = 6.981 Å, c = 5.713 Å
Ce ×4 at 0.5359 0.7500 0.8480; neighbours 10 Pd at 3.02–3.68 Å, 5 Ga at 3.07–3.71 Å, 4 Ce at 3.91–3.94 Å
Ga ×4 at 0.6171 0.2500 0.6544; neighbours 6 Pd at 2.54–2.65 Å, 5 Ce at 3.07–3.71 Å
Pd ×8 at 0.8206 0.0515 0.9138; neighbours 3 Ga at 2.54–2.65 Å, 4 Pd at 2.77–3.13 Å, 5 Ce at 3.02–3.68 Å
Volume 74.7 Å³ per formula unit, formation energy -0.937 eV/atom

### Dy3Y
Space group P6_3/mmc (No. 194), 8 atoms in the conventional cell
Cell: a = 7.142 Å, c = 5.662 Å
Dy ×6 at 0.3318 0.1659 0.7500; neighbours 8 Dy at 3.50–3.59 Å, 4 Y at 3.51–3.57 Å
Y ×2 at 0.6667 0.3333 0.2500; neighbours 12 Dy at 3.51–3.57 Å
Volume 125.1 Å³ per formula unit, formation energy 0.016 eV/atom
Same arrangement of atoms: Eu3Y, Li3Be, Mg3Hg, Na3Os

### Pr2Mn3Sb3O14
Space group C2/m (No. 12), 44 atoms in the conventional cell
Cell: a = 12.298 Å, b = 7.313 Å, c = 7.261 Å, β = 124.48 °
Pr ×4 at 0.2500 0.7500 0.5000; neighbours 8 O at 2.32–2.56 Å
Mn ×2 at 0.5000 0.0000 0.0000; neighbours 6 O at 1.95–2.13 Å
Mn ×2 at 0.0000 0.0000 0.5000; neighbours 8 O at 2.08–2.65 Å
Mn ×2 at 0.5000 0.5000 0.0000; neighbours 8 O at 2.16–2.59 Å
Sb ×2 at 0.5000 0.0000 0.5000; neighbours 6 O at 1.91–1.99 Å
Sb ×4 at 0.2500 0.2500 0.0000; neighbours 6 O at 1.95–1.98 Å
O ×4 at 0.4121 0.0000 0.6488; neighbours 1 Sb at 1.91 Å, 1 Mn at 2.13 Å, 2 Pr at 2.46 Å
O ×4 at 0.8240 0.0000 0.0605; neighbours 2 Sb at 1.98 Å, 2 Mn at 2.44–2.65 Å
O ×8 at 0.6272 0.8038 0.0812; neighbours 1 Sb at 1.95 Å, 2 Mn at 1.95–2.59 Å, 1 Pr at 2.55 Å
O ×8 at 0.6213 0.2050 0.6773; neighbours 2 Sb at 1.98 Å, 1 Mn at 2.52 Å, 1 Pr at 2.56 Å
O ×4 at 0.1086 0.0000 0.3607; neighbours 2 Mn at 2.08–2.16 Å, 2 Pr at 2.32 Å
Volume 269.2 Å³ per formula unit, formation energy -2.358 eV/atom

### AlSbI6
Space group C2/m (No. 12), 32 atoms in the conventional cell
Cell: a = 15.589 Å, b = 12.923 Å, c = 7.197 Å, β = 114.99 °
Al ×4 at 0.2948 0.5000 0.1299; neighbours 4 I at 2.47–2.59 Å
Sb ×4 at 0.0000 0.1964 0.5000; neighbours 4 I at 2.72–3.10 Å
I ×8 at 0.1155 0.6670 0.4286; neighbours 1 Sb at 2.72 Å
I ×8 at 0.1310 0.8396 0.9597; neighbours 1 Al at 2.59 Å, 1 Sb at 3.10 Å
I ×4 at 0.6534 0.5000 0.4826; neighbours 1 Al at 2.56 Å
I ×4 at 0.8792 0.5000 0.0611; neighbours 1 Al at 2.47 Å
Volume 328.6 Å³ per formula unit, formation energy -0.558 eV/atom